## Crystal structure (calculated, from a machine-learned potential, ±3 kJ/mol per atom)

Mg16Al12Se
Space group R3m (No. 160), 87 atoms in the conventional cell
Cell: a = 14.663 Å, c = 9.313 Å
Mg ×9 at 0.4376 0.2188 0.2175; neighbours 6 Al at 2.99–3.12 Å, 4 Mg at 3.03–3.25 Å
Mg ×3 at 0.6667 0.3333 0.3721; neighbours 6 Al at 3.03 Å, 1 Se at 3.14 Å, 3 Mg at 3.25 Å
Mg ×9 at 0.9313 0.4656 0.7754; neighbours 5 Al at 3.02–3.10 Å, 7 Mg at 3.03–3.14 Å
Mg ×9 at 0.4725 0.2362 0.8242; neighbours 1 Se at 2.69 Å, 5 Al at 2.96–3.26 Å, 6 Mg at 3.05–3.25 Å
Mg ×18 at 0.9728 0.6227 0.0242; neighbours 5 Al at 2.84–3.11 Å, 7 Mg at 3.07–3.25 Å
Al ×9 at 0.2544 0.1272 0.9373; neighbours 3 Al at 2.66–2.73 Å, 7 Mg at 2.95–3.12 Å
Al ×9 at 0.7930 0.3965 0.0445; neighbours 3 Al at 2.66–2.78 Å, 7 Mg at 2.98–3.06 Å
Al ×18 at 0.1448 0.6663 0.8405; neighbours 3 Al at 2.73–2.77 Å, 7 Mg at 2.84–3.26 Å
Se ×3 at 0.6667 0.3333 0.7096; neighbours 4 Mg at 2.69–3.14 Å
Volume 578.0 Å³ per formula unit, formation energy -131 kJ/mol

---

## Crystal structures (±0.05 eV per atom)

### Mg2Al2Se5
Space group P-3m1 (No. 164), 9 atoms in the conventional cell
Cell: a = 3.856 Å, c = 15.949 Å
Mg ×2 at 0.3333 0.6667 0.5991
Al ×2 at 0.3333 0.6667 0.1696
Se ×2 at 0.6667 0.3333 0.1038
Se ×2 at 0.6667 0.3333 0.6876
Se ×1 at 0.0000 0.0000 0.5000
Volume 205.4 Å³ per formula unit, formation energy -11.36 eV per formula unit

### Mg2Al3Si6
Space group P-1 (No. 2), 11 atoms in the conventional cell
Cell: a = 3.675 Å, b = 6.100 Å, c = 8.800 Å, α = 89.50 °, β = 79.99 °, γ = 85.61 °
Mg ×2 at 0.1614 0.9875 0.6832
Al ×2 at 0.8494 0.5852 0.1506
Al ×1 at 0.0000 0.0000 0.0000
Si ×2 at 0.7484 0.6579 0.6041
Si ×2 at 0.5889 0.7279 0.8809
Si ×2 at 0.3231 0.7207 0.4200
Volume 193.7 Å³ per formula unit, formation energy 2.30 eV per formula unit

### Mg14AlSi
Space group P-6m2 (No. 187), 16 atoms in the conventional cell
Cell: a = 6.244 Å, c = 10.125 Å
Mg ×3 at 0.0005 0.5003 0.0000
Mg ×3 at 0.9974 0.4987 0.5000
Mg ×6 at 0.1640 0.8360 0.2533
Mg ×2 at 0.6667 0.3333 0.2493
Al ×1 at 0.0000 0.0000 0.0000
Si ×1 at 0.0000 0.0000 0.5000
Volume 341.9 Å³ per formula unit, formation energy 0.48 eV per formula unit